## Relaxed crystal structures (calculated, ±0.9 kcal/mol per atom)

### Ag2UW2O10
Space group P2_1/c (No. 14), 60 atoms in the conventional cell
Cell: a = 7.583 Å, b = 12.364 Å, c = 8.595 Å, β = 90.19 °
U ×4; neighbours 7 O at 1.81–2.53 Å
Ag ×4; neighbours 6 O at 2.50–2.63 Å
Ag ×4; neighbours 6 O at 2.35–2.72 Å
W ×4; neighbours 6 O at 1.74–2.24 Å
W ×4; neighbours 6 O at 1.74–2.25 Å
O ×4; neighbours 1 U at 1.81 Å, 2 Ag at 2.67–2.72 Å
O ×4; neighbours 2 W at 1.83–1.97 Å
O ×4; neighbours 1 U at 1.82 Å, 2 Ag at 2.59–2.62 Å
O ×4; neighbours 1 W at 1.74 Å, 2 Ag at 2.36–2.50 Å
O ×4; neighbours 1 W at 1.74 Å, 2 Ag at 2.35–2.52 Å
O ×4; neighbours 1 W at 1.95 Å, 2 U at 2.29–2.34 Å
O ×4; neighbours 1 W at 1.94 Å, 2 U at 2.30–2.36 Å
O ×4; neighbours 2 W at 1.85–2.24 Å, 2 Ag at 2.35–2.63 Å
O ×4; neighbours 2 W at 1.84–2.25 Å, 2 Ag at 2.39–2.57 Å
O ×4; neighbours 2 W at 1.90–2.05 Å, 1 U at 2.53 Å
Volume 201.5 Å³ per formula unit, formation energy −733 kcal/mol

---

### Ag3V4O12
Space group P1 (No. 1), 38 atoms in the conventional cell
Cell: a = 7.141 Å, b = 8.590 Å, c = 8.721 Å, α = 75.94 °, β = 81.68 °, γ = 68.99 °
V ×1; neighbours 6 O at 1.66–2.28 Å
V ×1; neighbours 6 O at 1.66–2.34 Å
V ×1; neighbours 6 O at 1.63–2.27 Å
V ×1; neighbours 6 O at 1.62–2.22 Å
V ×1; neighbours 6 O at 1.65–2.29 Å
V ×1; neighbours 6 O at 1.66–2.34 Å
V ×1; neighbours 6 O at 1.66–2.31 Å
V ×1; neighbours 6 O at 1.64–2.29 Å
Ag ×1; neighbours 5 O at 2.32–2.56 Å
Ag ×1; neighbours 5 O at 2.32–2.43 Å
Ag ×1; neighbours 6 O at 2.10–2.65 Å
Ag ×1; neighbours 6 O at 2.09–2.61 Å
Ag ×1; neighbours 5 O at 2.29–2.44 Å
Ag ×1; neighbours 4 O at 2.24–2.50 Å
O ×1; neighbours 1 V at 1.66 Å, 2 Ag at 2.32 Å
O ×1; neighbours 1 V at 1.66 Å, 2 Ag at 2.32–2.35 Å
O ×1; neighbours 1 V at 1.71 Å, 2 Ag at 2.09–2.39 Å
O ×1; neighbours 1 V at 1.70 Å, 2 Ag at 2.10–2.38 Å
O ×1; neighbours 1 V at 1.68 Å, 3 Ag at 2.18–2.65 Å
O ×1; neighbours 1 V at 1.70 Å, 3 Ag at 2.17–2.61 Å
O ×1; neighbours 1 V at 1.63 Å, 2 Ag at 2.32–2.50 Å
O ×1; neighbours 1 V at 1.62 Å, 1 Ag at 2.29 Å
O ×1; neighbours 1 V at 1.75 Å, 3 Ag at 2.10–2.43 Å
O ×1; neighbours 1 V at 1.77 Å, 3 Ag at 2.10–2.43 Å
O ×1; neighbours 1 V at 1.66 Å, 2 Ag at 2.17–2.55 Å
O ×1; neighbours 1 V at 1.69 Å, 3 Ag at 2.16–2.60 Å
O ×1; neighbours 3 V at 1.86–2.13 Å
O ×1; neighbours 3 V at 1.86–2.18 Å
O ×1; neighbours 4 V at 1.87–2.29 Å
O ×1; neighbours 4 V at 1.88–2.31 Å
O ×1; neighbours 2 V at 1.65–2.34 Å, 1 Ag at 2.45 Å
O ×1; neighbours 2 V at 1.67–2.28 Å, 1 Ag at 2.24 Å
O ×1; neighbours 2 V at 1.64–2.21 Å
O ×1; neighbours 2 V at 1.66–2.27 Å, 1 Ag at 2.26 Å
O ×1; neighbours 4 V at 1.87–2.34 Å
O ×1; neighbours 4 V at 1.89–2.29 Å
O ×1; neighbours 3 V at 1.86–2.15 Å
O ×1; neighbours 3 V at 1.86–2.14 Å
Volume 241.7 Å³ per formula unit, formation energy −772 kcal/mol


## Relaxed crystal structures (±0.03 eV/atom)

AgV6O15
Space group P1 (No. 1), 44 atoms in the conventional cell
Cell: a = 6.492 Å, b = 9.179 Å, c = 11.018 Å, α = 85.53 °, β = 76.09 °, γ = 86.30 °
V ×1 at 0.7796 0.9110 0.0265; neighbours 5 O at 1.60–2.04 Å
V ×1 at 0.4365 0.5933 0.1691; neighbours 5 O at 1.66–2.17 Å, 2 V at 2.68–2.83 Å
V ×1 at 0.2847 0.8881 0.1966; neighbours 4 O at 1.64–1.75 Å, 1 V at 2.83 Å
V ×1 at 0.7232 0.1161 0.2984; neighbours 4 O at 1.66–1.77 Å, 1 V at 2.76 Å
V ×1 at 0.5775 0.4029 0.3311; neighbours 5 O at 1.62–2.05 Å, 2 V at 2.68–2.76 Å
V ×1 at 0.2399 0.0864 0.4685; neighbours 5 O at 1.60–1.99 Å, 1 V at 2.87 Å
V ×1 at 0.8581 0.8628 0.5295; neighbours 4 O at 1.61–1.80 Å
V ×1 at 0.3898 0.5104 0.6655; neighbours 5 O at 1.61–2.36 Å, 1 V at 2.75 Å
V ×1 at 0.3343 0.8647 0.6489; neighbours 5 O at 1.57–2.01 Å, 1 V at 2.87 Å
V ×1 at 0.6585 0.1262 0.8451; neighbours 5 O at 1.58–2.08 Å
V ×1 at 0.5916 0.4797 0.8594; neighbours 5 O at 1.61–2.10 Å, 1 V at 2.75 Å
V ×1 at 0.1400 0.1410 0.9665; neighbours 4 O at 1.61–1.83 Å
Ag ×1 at 0.9645 0.4557 0.5255; neighbours 5 O at 2.29–2.69 Å
Ag ×1 at 0.0156 0.5398 0.0065; neighbours 6 O at 2.23–2.65 Å
O ×1 at 0.9243 0.0772 0.9170; neighbours 3 V at 1.77–2.08 Å
O ×1 at 0.9582 0.7810 0.0191; neighbours 1 V at 1.60 Å, 1 Ag at 2.23 Å
O ×1 at 0.7295 0.0375 0.1651; neighbours 2 V at 1.68–1.94 Å
O ×1 at 0.6861 0.5342 0.1866; neighbours 2 V at 1.73–1.94 Å, 1 Ag at 2.54 Å
O ×1 at 0.5308 0.7996 0.1347; neighbours 3 V at 1.75–2.04 Å
O ×1 at 0.2009 0.0170 0.0925; neighbours 2 V at 1.74–1.83 Å
O ×1 at 0.4097 0.5320 0.0365; neighbours 2 V at 1.66–2.10 Å, 1 Ag at 2.65 Å
O ×1 at 0.1556 0.7362 0.2232; neighbours 2 V at 1.64–2.17 Å
O ×1 at 0.8462 0.2731 0.2726; neighbours 2 V at 1.66–2.05 Å
O ×1 at 0.5897 0.4671 0.4614; neighbours 2 V at 1.62–2.36 Å, 1 Ag at 2.69 Å
O ×1 at 0.8096 0.9875 0.4042; neighbours 2 V at 1.76–1.80 Å
O ×1 at 0.4696 0.2019 0.3572; neighbours 3 V at 1.77–1.99 Å
O ×1 at 0.3150 0.4785 0.2954; neighbours 2 V at 1.74–1.92 Å
O ×1 at 0.2824 0.9651 0.3351; neighbours 2 V at 1.73–1.87 Å
O ×1 at 0.0628 0.2177 0.4832; neighbours 1 V at 1.60 Å, 1 Ag at 2.29 Å
O ×1 at 0.0863 0.9239 0.5737; neighbours 3 V at 1.80–2.01 Å
O ×1 at 0.9159 0.7017 0.4802; neighbours 1 V at 1.61 Å, 1 Ag at 2.29 Å
O ×1 at 0.6274 0.8538 0.6428; neighbours 2 V at 1.70–1.88 Å
O ×1 at 0.6470 0.4493 0.6906; neighbours 2 V at 1.80–1.85 Å, 1 Ag at 2.40 Å
O ×1 at 0.3355 0.6898 0.5936; neighbours 2 V at 1.76–1.82 Å
O ×1 at 0.3777 0.0657 0.5828; neighbours 2 V at 1.70–1.94 Å
O ×1 at 0.2302 0.3930 0.6435; neighbours 1 V at 1.61 Å, 1 Ag at 2.41 Å
O ×1 at 0.2350 0.8581 0.7939; neighbours 1 V at 1.57 Å
O ×1 at 0.7633 0.1312 0.6995; neighbours 1 V at 1.58 Å
O ×1 at 0.7667 0.5942 0.8627; neighbours 1 V at 1.61 Å, 1 Ag at 2.53 Å
O ×1 at 0.6217 0.9453 0.9055; neighbours 2 V at 1.75–1.86 Å
O ×1 at 0.6703 0.3081 0.9128; neighbours 2 V at 1.73–1.89 Å
O ×1 at 0.3207 0.5408 0.8241; neighbours 2 V at 1.74–1.93 Å, 1 Ag at 2.46 Å
O ×1 at 0.3668 0.1634 0.8508; neighbours 2 V at 1.71–1.89 Å
O ×1 at 0.0715 0.2976 0.0231; neighbours 1 V at 1.61 Å, 1 Ag at 2.23 Å
Volume 317.3 Å³ per formula unit, formation energy -2.111 eV/atom

Ag5V12O32
Space group Cm (No. 8), 98 atoms in the conventional cell
Cell: a = 14.839 Å, b = 7.188 Å, c = 12.180 Å, β = 108.25 °
V ×2 at 0.5356 0.5000 0.4595; neighbours 5 O at 1.63–1.99 Å
V ×2 at 0.5359 0.0000 0.4613; neighbours 5 O at 1.62–1.98 Å
V ×4 at 0.7139 0.2502 0.5391; neighbours 5 O at 1.63–1.98 Å
V ×2 at 0.5048 0.0000 0.1955; neighbours 6 O at 1.60–2.22 Å
V ×2 at 0.5062 0.5000 0.1919; neighbours 6 O at 1.61–2.22 Å
V ×4 at 0.7450 0.7503 0.8054; neighbours 6 O at 1.61–2.21 Å
V ×2 at 0.9285 0.0000 0.9233; neighbours 6 O at 1.63–2.34 Å
V ×2 at 0.9236 0.5000 0.9202; neighbours 6 O at 1.63–2.34 Å
V ×4 at 0.8241 0.2511 0.0789; neighbours 6 O at 1.62–2.34 Å
Ag ×2 at 0.7895 0.0000 0.3231; neighbours 6 O at 2.41–2.47 Å
Ag ×2 at 0.7869 0.5000 0.3190; neighbours 6 O at 2.42 Å
Ag ×4 at 0.9622 0.2477 0.6795; neighbours 6 O at 2.41–2.44 Å
Ag ×2 at 0.6453 0.0000 0.9832; neighbours 4 O at 2.18–2.75 Å
O ×2 at 0.6150 0.0000 0.2709; neighbours 1 V at 1.60 Å, 1 Ag at 2.47 Å
O ×2 at 0.6154 0.5000 0.2713; neighbours 1 V at 1.61 Å, 1 Ag at 2.43 Å
O ×4 at 0.6350 0.7507 0.7287; neighbours 1 V at 1.61 Å, 1 Ag at 2.44 Å
O ×2 at 0.9534 0.0000 0.3244; neighbours 2 V at 1.71–2.00 Å, 1 Ag at 2.43 Å
O ×2 at 0.9527 0.5000 0.3258; neighbours 2 V at 1.72–1.97 Å, 1 Ag at 2.44 Å
O ×4 at 0.7970 0.2501 0.6743; neighbours 2 V at 1.72–1.98 Å, 1 Ag at 2.43 Å
O ×2 at 0.5225 0.0000 0.0449; neighbours 2 V at 1.75–1.93 Å, 1 Ag at 2.18 Å
O ×2 at 0.5267 0.5000 0.0436; neighbours 2 V at 1.71–1.92 Å
O ×4 at 0.7243 0.7479 0.9561; neighbours 2 V at 1.74–1.95 Å, 1 Ag at 2.24 Å
O ×2 at 0.6749 0.0000 0.5395; neighbours 3 V at 1.89–1.98 Å
O ×2 at 0.6747 0.5000 0.5392; neighbours 3 V at 1.89–1.99 Å
O ×4 at 0.5750 0.7504 0.4603; neighbours 3 V at 1.89–1.98 Å
O ×2 at 0.7813 0.5000 0.8269; neighbours 3 V at 1.87–2.06 Å
O ×2 at 0.7799 0.0000 0.8268; neighbours 3 V at 1.86–2.15 Å
O ×4 at 0.9691 0.7503 0.1734; neighbours 3 V at 1.87–2.10 Å
O ×2 at 0.8587 0.0000 0.0708; neighbours 4 V at 1.89–2.34 Å
O ×2 at 0.8585 0.5000 0.0725; neighbours 4 V at 1.87–2.34 Å
O ×4 at 0.8907 0.2503 0.9281; neighbours 4 V at 1.87–2.34 Å
O ×2 at 0.9748 0.0000 0.5498; neighbours 1 V at 1.63 Å, 2 Ag at 2.43 Å
O ×2 at 0.9761 0.5000 0.5524; neighbours 1 V at 1.62 Å, 2 Ag at 2.43 Å
O ×4 at 0.7740 0.2502 0.4482; neighbours 1 V at 1.63 Å, 2 Ag at 2.41–2.43 Å
O ×2 at 0.9712 0.0000 0.8156; neighbours 1 V at 1.63 Å, 2 Ag at 2.41 Å
O ×2 at 0.9706 0.5000 0.8158; neighbours 1 V at 1.63 Å, 3 Ag at 2.43–2.75 Å
O ×4 at 0.7792 0.2477 0.1845; neighbours 1 V at 1.62 Å, 2 Ag at 2.42 Å
Volume 616.9 Å³ per formula unit, formation energy -2.055 eV/atom

AgV4O10
Space group Cm (No. 8), 30 atoms in the conventional cell
Cell: a = 11.604 Å, b = 3.640 Å, c = 8.706 Å, β = 90.02 °
V ×2 at 0.4392 0.5000 0.6682; neighbours 6 O at 1.61–2.39 Å
V ×2 at 0.0657 0.0000 0.3360; neighbours 6 O at 1.62–2.29 Å
V ×2 at 0.2347 0.0000 0.6685; neighbours 6 O at 1.61–2.50 Å
V ×2 at 0.2681 0.5000 0.3291; neighbours 6 O at 1.59–2.57 Å
Ag ×2 at 0.0927 0.5000 0.9723; neighbours 7 O at 2.42–2.63 Å
O ×2 at 0.4018 0.0000 0.6405; neighbours 3 V at 1.89–1.95 Å
O ×2 at 0.1014 0.5000 0.3646; neighbours 3 V at 1.88–1.96 Å
O ×2 at 0.2621 0.5000 0.6240; neighbours 4 V at 1.89–2.57 Å
O ×2 at 0.2422 0.0000 0.3813; neighbours 4 V at 1.90–2.50 Å
O ×2 at 0.4603 0.5000 0.8509; neighbours 1 V at 1.61 Å, 2 Ag at 2.61 Å
O ×2 at 0.0597 0.0000 0.1496; neighbours 1 V at 1.62 Å, 2 Ag at 2.42 Å
O ×2 at 0.2091 0.0000 0.8507; neighbours 1 V at 1.61 Å, 2 Ag at 2.50 Å
O ×2 at 0.2781 0.5000 0.1470; neighbours 1 V at 1.59 Å, 1 Ag at 2.63 Å
O ×2 at 0.0811 0.0000 0.5981; neighbours 3 V at 1.76–2.29 Å
O ×2 at 0.4209 0.5000 0.3944; neighbours 3 V at 1.76–2.39 Å
Volume 183.8 Å³ per formula unit, formation energy -2.172 eV/atom

Ag7V16O40
Space group Pm (No. 6), 63 atoms in the conventional cell
Cell: a = 11.774 Å, b = 3.663 Å, c = 17.279 Å, β = 91.32 °
V: neighbours 6 O at 1.59–2.38 Å
Ag: neighbours 5 to 6 O at 2.34–2.57 Å
O: neighbours 1 to 4 V at 1.59–2.38 Å, 0 to 3 Ag at 2.34–2.57 Å
Volume 745.0 Å³ per formula unit, formation energy -2.076 eV/atom

AgV6O15
Space group P1 (No. 1), 44 atoms in the conventional cell
Cell: a = 7.209 Å, b = 7.836 Å, c = 10.003 Å, α = 109.09 °, β = 90.02 °, γ = 103.31 °
V ×1 at 0.5821 0.3250 0.9017; neighbours 6 O at 1.59–2.34 Å
V ×1 at 0.0805 0.3256 0.9027; neighbours 6 O at 1.59–2.29 Å
V ×1 at 0.1038 0.4195 0.5872; neighbours 6 O at 1.60–2.69 Å
V ×1 at 0.6066 0.4231 0.5892; neighbours 6 O at 1.60–2.64 Å
V ×1 at 0.3070 0.2268 0.1166; neighbours 6 O at 1.62–2.33 Å
V ×1 at 0.8068 0.2283 0.1198; neighbours 6 O at 1.60–2.38 Å
V ×1 at 0.1897 0.7579 0.8746; neighbours 6 O at 1.59–2.33 Å
V ×1 at 0.6903 0.7619 0.8779; neighbours 6 O at 1.61–2.29 Å
V ×1 at 0.3924 0.5735 0.4080; neighbours 6 O at 1.60–2.59 Å
V ×1 at 0.8949 0.5759 0.4092; neighbours 6 O at 1.60–2.64 Å
V ×1 at 0.9201 0.6771 0.0999; neighbours 6 O at 1.59–2.29 Å
V ×1 at 0.4190 0.6786 0.1006; neighbours 6 O at 1.59–2.36 Å
Ag ×1 at 0.7507 0.0063 0.5930; neighbours 7 O at 2.46–2.52 Å
Ag ×1 at 0.2490 0.9924 0.4053; neighbours 7 O at 2.46–2.54 Å
O ×1 at 0.5408 0.1248 0.7820; neighbours 1 V at 1.59 Å, 1 Ag at 2.50 Å
O ×1 at 0.0212 0.1255 0.7826; neighbours 1 V at 1.59 Å, 1 Ag at 2.50 Å
O ×1 at 0.3424 0.3691 0.9436; neighbours 4 V at 1.86–2.36 Å
O ×1 at 0.8441 0.3771 0.9456; neighbours 4 V at 1.86–2.38 Å
O ×1 at 0.0431 0.1965 0.5274; neighbours 1 V at 1.60 Å, 2 Ag at 2.46–2.51 Å
O ×1 at 0.5556 0.2000 0.5277; neighbours 1 V at 1.60 Å, 2 Ag at 2.46–2.52 Å
O ×1 at 0.7498 1.0000 0.0027; neighbours 2 V at 1.74–1.82 Å
O ×1 at 0.2505 0.0011 0.0059; neighbours 2 V at 1.71–1.88 Å
O ×1 at 0.3057 0.2173 0.2758; neighbours 2 V at 1.62–2.59 Å, 1 Ag at 2.47 Å
O ×1 at 0.8018 0.2128 0.2750; neighbours 2 V at 1.60–2.64 Å
O ×1 at 0.6185 0.4754 0.7774; neighbours 3 V at 1.79–2.08 Å
O ×1 at 0.1191 0.4752 0.7762; neighbours 3 V at 1.79–2.05 Å
O ×1 at 0.3690 0.4791 0.5717; neighbours 3 V at 1.88–2.00 Å
O ×1 at 0.8724 0.4867 0.5751; neighbours 3 V at 1.88–1.99 Å
O ×1 at 0.5683 0.2724 0.0794; neighbours 3 V at 1.89–1.95 Å
O ×1 at 0.0678 0.2719 0.0800; neighbours 3 V at 1.90–1.95 Å
O ×1 at 0.9359 0.7361 0.9205; neighbours 3 V at 1.87–1.99 Å
O ×1 at 0.4322 0.7359 0.9207; neighbours 3 V at 1.87–1.99 Å
O ×1 at 0.6297 0.5174 0.4280; neighbours 3 V at 1.89–1.97 Å
O ×1 at 0.1266 0.5085 0.4239; neighbours 3 V at 1.88–1.97 Å
O ×1 at 0.3830 0.5297 0.2231; neighbours 3 V at 1.77–2.19 Å
O ×1 at 0.8815 0.5280 0.2235; neighbours 3 V at 1.77–2.17 Å
O ×1 at 0.6955 0.7854 0.7240; neighbours 2 V at 1.61–2.64 Å, 1 Ag at 2.46 Å
O ×1 at 0.1982 0.7896 0.7255; neighbours 2 V at 1.59–2.69 Å
O ×1 at 0.4428 0.7966 0.4734; neighbours 1 V at 1.60 Å, 2 Ag at 2.47–2.54 Å
O ×1 at 0.9562 0.7990 0.4728; neighbours 1 V at 1.60 Å, 2 Ag at 2.47–2.53 Å
O ×1 at 0.6581 0.6343 0.0552; neighbours 4 V at 1.86–2.34 Å
O ×1 at 0.1576 0.6274 0.0547; neighbours 4 V at 1.86–2.33 Å
O ×1 at 0.4618 0.8785 0.2205; neighbours 1 V at 1.59 Å, 1 Ag at 2.47 Å
O ×1 at 0.9781 0.8768 0.2203; neighbours 1 V at 1.59 Å, 1 Ag at 2.48 Å
Volume 258.9 Å³ per formula unit, formation energy -2.236 eV/atom

Ag3VO4
Space group I-42m (No. 121), 16 atoms in the conventional cell
Cell: a = 4.969 Å, c = 9.793 Å
V ×2 at 0.0000 0.0000 0.0000; neighbours 4 O at 1.72 Å
Ag ×4 at 0.5000 0.0000 0.7500; neighbours 4 O at 2.31 Å
Ag ×2 at 0.0000 0.0000 0.5000; neighbours 4 O at 2.33 Å
O ×8 at 0.2003 0.7997 0.8987; neighbours 1 V at 1.72 Å, 3 Ag at 2.31–2.33 Å
Volume 120.9 Å³ per formula unit, formation energy -1.158 eV/atom